## Ag2CdO4 polymorphs (computed, machine-learned potential, ±5 kJ/mol)

1) Fddd, 100.1 Å³ per formula unit, relative energy 37.9 kJ/mol
   Cd: 4 O at 2.21 Å
   Ag: 4 O at 1.99 Å
   O: 2 Ag at 1.99 Å, 1 Cd at 2.21 Å
2) I4_1/amd, 98.3 Å³ per formula unit, relative energy 0.0 kJ/mol
   Cd: 4 O at 2.19 Å
   Ag: 4 O at 2.00 Å
   O: 2 Ag at 2.00 Å, 1 Cd at 2.19 Å